# Crystal structure (computed, from a machine-learned potential, ±0.05 eV per atom)

### Rb2Cd5As4
Space group Cmcm (No. 63), 44 atoms in the conventional cell
Cell: a = 12.372 Å, b = 7.545 Å, c = 12.438 Å
Rb ×8 at 0.2085 0.5000 0.5000; neighbours 8 As at 3.53–4.18 Å, 10 Cd at 3.70–4.31 Å, 3 Rb at 3.91–5.16 Å
Cd ×8 at 0.6463 0.6169 0.7500; neighbours 4 As at 2.62–2.80 Å, 3 Cd at 3.25–3.37 Å, 4 Rb at 3.70–4.31 Å
Cd ×8 at 0.5000 0.3491 0.6061; neighbours 4 As at 2.62–2.85 Å, 5 Cd at 3.23–3.58 Å, 4 Rb at 3.92–4.01 Å
Cd ×4 at 0.5000 0.9933 0.7500; neighbours 4 As at 2.72–2.75 Å, 4 Cd at 3.23–3.37 Å, 4 Rb at 4.04 Å
As ×8 at 0.3431 0.2466 0.7500; neighbours 5 Cd at 2.62–2.80 Å, 4 Rb at 3.68–4.01 Å
As ×8 at 0.5000 0.7263 0.5995; neighbours 5 Cd at 2.62–2.85 Å, 4 Rb at 3.53–4.18 Å
Volume 290.3 Å³ per formula unit, formation energy -4.01 eV per formula unit

* * *

# Crystal structures (±5 kJ/mol per atom)

### WSBr4
Space group P2_1/c (No. 14), 24 atoms in the conventional cell
Cell: a = 9.526 Å, b = 5.904 Å, c = 12.613 Å, β = 108.77 °
W ×4 at 0.7653 0.9526 0.9538; neighbours 1 S at 2.09 Å, 5 Br at 2.44–2.98 Å
S ×4 at 0.3874 0.2715 0.0164; neighbours 1 W at 2.09 Å
Br ×4 at 0.8062 0.7354 0.2943; neighbours 1 W at 2.44 Å
Br ×4 at 0.2079 0.7754 0.8930; neighbours 1 W at 2.46 Å
Br ×4 at 0.0052 0.2419 0.9216; neighbours 2 W at 2.52–2.98 Å
Br ×4 at 0.6049 0.2283 0.8261; neighbours 1 W at 2.45 Å
Volume 167.9 Å³ per formula unit, formation energy -288 kJ/mol

### Li2FeF4
Space group P4_1 (No. 76), 28 atoms in the conventional cell
Cell: a = 5.890 Å, c = 8.387 Å
Li ×4 at 0.2523 0.2490 0.3746; neighbours 4 F at 1.87–1.94 Å
Li ×4 at 0.2800 0.5010 0.7530; neighbours 6 F at 1.92–2.14 Å
Fe ×4 at 0.9979 0.2686 0.9991; neighbours 6 F at 1.98–2.10 Å
F ×4 at 0.0199 0.2577 0.7517; neighbours 2 Li at 1.91–2.10 Å, 2 Fe at 2.08–2.10 Å
F ×4 at 0.0235 0.7585 0.7489; neighbours 2 Li at 1.94–2.14 Å, 2 Fe at 2.03–2.10 Å
F ×4 at 0.2572 0.4982 0.9877; neighbours 3 Li at 1.87–1.97 Å, 1 Fe at 2.04 Å
F ×4 at 0.2501 0.5058 0.5102; neighbours 3 Li at 1.89–2.04 Å, 1 Fe at 1.98 Å
Volume 72.7 Å³ per formula unit, formation energy -1934 kJ/mol

### Be3H42N13Cl3O3
Space group P2_1/c (No. 14), 256 atoms in the conventional cell
Cell: a = 11.417 Å, b = 10.507 Å, c = 20.092 Å, β = 110.93 °
Be: neighbours 2 O at 1.59 Å, 2 N at 1.75–1.77 Å
H: neighbours 0 to 1 N at 1.01–1.03 Å, 0 to 1 O at 0.99 Å
N: neighbours 3 H at 1.01–1.03 Å, 0 to 1 Be at 1.75–1.77 Å
O: neighbours 1 H at 0.99 Å, 2 Be at 1.59 Å
Volume 562.8 Å³ per formula unit, formation energy -4172 kJ/mol

### KSr3
Space group Fm-3m (No. 225), 16 atoms in the conventional cell
Cell: a = 9.719 Å
K ×4 at 0.0000 0.5000 0.0000; neighbours 14 Sr at 4.21–4.86 Å
Sr ×8 at 0.7500 0.7500 0.7500; neighbours 4 K at 4.21 Å, 10 Sr at 4.21–4.86 Å
Sr ×4 at 0.0000 0.0000 0.0000; neighbours 8 Sr at 4.21 Å, 6 K at 4.86 Å
Volume 229.5 Å³ per formula unit, formation energy 39 kJ/mol
Same arrangement of atoms: Au3Pb, Ni3Al, MgY3, MgMo3

### Mg2ScV3S8
Space group C2/m (No. 12), 28 atoms in the conventional cell
Cell: a = 12.628 Å, b = 7.265 Å, c = 7.295 Å, β = 125.12 °
Mg ×4 at 0.6258 0.5000 0.8770; neighbours 4 S at 2.41 Å
Sc ×2 at 0.0000 0.5000 0.0000; neighbours 6 S at 2.55 Å
V ×4 at 0.7500 0.2500 0.5000; neighbours 6 S at 2.45–2.47 Å
V ×2 at 0.0000 0.5000 0.5000; neighbours 6 S at 2.45–2.47 Å
S ×4 at 0.7612 0.5000 0.2825; neighbours 1 Mg at 2.42 Å, 3 V at 2.47 Å
S ×8 at 0.5130 0.7658 0.2721; neighbours 1 Mg at 2.41 Å, 2 V at 2.45 Å, 1 Sc at 2.55 Å
S ×4 at 0.7461 0.0000 0.2709; neighbours 1 Mg at 2.41 Å, 2 V at 2.45 Å, 1 Sc at 2.55 Å
Volume 273.7 Å³ per formula unit, formation energy -1925 kJ/mol

### YbPd3
Space group Pm-3m (No. 221), 4 atoms in the conventional cell
Cell: a = 4.025 Å
Yb ×1 at 0.0000 0.0000 0.0000; neighbours 12 Pd at 2.85 Å, 6 Yb at 4.02 Å
Pd ×3 at 0.0000 0.5000 0.5000; neighbours 8 Pd at 2.85 Å, 4 Yb at 2.85 Å
Volume 65.2 Å³ per formula unit, formation energy -300 kJ/mol
Same arrangement of atoms: PuSn3, LaRh3, CsNp3, ErGa3

### YAl2Ge2
Space group P-3m1 (No. 164), 5 atoms in the conventional cell
Cell: a = 4.225 Å, c = 6.605 Å
Y ×1 at 0.0000 0.0000 0.0000; neighbours 6 Ge at 2.98 Å, 6 Al at 3.38 Å, 6 Y at 4.23 Å
Al ×2 at 0.6667 0.3333 0.3551; neighbours 4 Ge at 2.52–2.56 Å, 3 Y at 3.38 Å
Ge ×2 at 0.6667 0.3333 0.7421; neighbours 4 Al at 2.52–2.56 Å, 3 Y at 2.98 Å
Volume 102.1 Å³ per formula unit, formation energy -232 kJ/mol
Same arrangement of atoms: YbAl2Ge2, SmAl2Ge2, TbAl2Si2, LuAl2Ge2

### V3Cd
Space group Pm-3n (No. 223), 8 atoms in the conventional cell
Cell: a = 4.953 Å
V ×6 at 0.5000 0.2500 0.0000; neighbours 10 V at 2.48–3.03 Å, 4 Cd at 2.77 Å
Cd ×2 at 0.0000 0.0000 0.0000; neighbours 12 V at 2.77 Å
Volume 60.7 Å³ per formula unit, formation energy 97 kJ/mol
Same arrangement of atoms: Cr3Ru, Nb3Os, Nb3Ga, Zr3Hg